Q3SnC in Pm-3m (No. 221): Q = La, Gd, Dy and Lu (calculated, ±5 kJ/mol per atom)

compound  a (Å)  Q–C distance (Å)  energy of formation (kJ/mol)
La3SnC    5.194  2.60              -260
Gd3SnC    4.915  2.46              -341
Dy3SnC    4.837  2.42              -386
Lu3SnC    4.722  2.36              -373

---

Z3TaO7 in C222_1 (No. 20): Z = Eu, Gd, Tb, Dy, Ho, Er, Tm and Lu (±0.03 eV per atom)

compound	a (Å)	b (Å)	c (Å)	Z–O distance (Å)	energy of formation (eV per formula unit)
Eu3TaO7	7.451	10.622	7.566	2.23	-37.98
Gd3TaO7	7.494	10.576	7.517	2.23	-40.64
Tb3TaO7	7.452	10.518	7.478	2.21	-40.88
Dy3TaO7	7.437	10.472	7.442	2.20	-41.00
Ho3TaO7	7.429	10.433	7.408	2.19	-41.17
Er3TaO7	7.428	10.398	7.378	2.19	-41.27
Tm3TaO7	7.398	10.361	7.358	2.18	-41.19
Lu3TaO7	7.384	10.298	7.299	2.16	-41.20

---

A3TaO7 in Pnma (No. 62): A = Sm, Gd, Dy and Tm

Sm3TaO7: a 7.533 Å; b 10.732 Å; c 7.457 Å; volume per formula unit 150.7 Å³; A–O distance 2.26 Å; formation energy from the elements -40.39 eV per formula unit. Gd3TaO7: a 7.458 Å; b 10.646 Å; c 7.464 Å; volume per formula unit 148.2 Å³; A–O distance 2.25 Å; formation energy from the elements -40.56 eV per formula unit. Dy3TaO7: a 7.395 Å; b 10.527 Å; c 7.415 Å; volume per formula unit 144.3 Å³; A–O distance 2.23 Å; formation energy from the elements -40.87 eV per formula unit. Tm3TaO7: a 7.316 Å; b 10.399 Å; c 7.394 Å; volume per formula unit 140.6 Å³; A–O distance 2.20 Å; formation energy from the elements -41.01 eV per formula unit.

---

R3WB7 in Cmcm (No. 63): R = Gd, Tb, Dy, Ho and Tm (±0.05 eV per atom)

compound	a (Å)	b (Å)	c (Å)	volume per formula unit (Å³)	R–B distance (Å)	formation energy (eV per formula unit)
Gd3WB7	3.468	16.142	9.512	133.1	2.66	-6.37
Tb3WB7	3.451	16.001	9.459	130.6	2.64	-6.85
Dy3WB7	3.435	15.921	9.428	128.9	2.64	-7.15
Ho3WB7	3.424	15.843	9.400	127.5	2.63	-7.39
Tm3WB7	3.405	15.683	9.350	124.8	2.60	-7.59

---

M3WBO9 in P6_3 (No. 173): M = Sm, Eu, Gd, Tb and Dy (±3 kJ/mol per atom)

| compound | a (Å) | c (Å) | M–O distance (Å) | formation energy from the elements (kJ/mol) |
| --- | --- | --- | --- | --- |
| Sm3WBO9 | 8.565 | 5.419 | 2.29 | -4478 |
| Eu3WBO9 | 8.540 | 5.398 | 2.28 | -4223 |
| Gd3WBO9 | 8.507 | 5.380 | 2.27 | -4492 |
| Tb3WBO9 | 8.471 | 5.348 | 2.25 | -4508 |
| Dy3WBO9 | 8.451 | 5.326 | 2.24 | -4518 |

---

L4Al in I4/m (No. 87): L = Nd, Dy, Ho, Er and Lu (±5 kJ/mol per atom)

Nd4Al: a 8.900 Å; c 3.798 Å; volume per formula unit 150.4 Å³; L–Al distance 3.16 Å; energy of formation -75 kJ/mol. Dy4Al: a 8.718 Å; c 3.642 Å; volume per formula unit 138.4 Å³; L–Al distance 3.08 Å; energy of formation -83 kJ/mol. Ho4Al: a 8.693 Å; c 3.621 Å; volume per formula unit 136.8 Å³; L–Al distance 3.07 Å; energy of formation -84 kJ/mol. Er4Al: a 8.676 Å; c 3.602 Å; volume per formula unit 135.6 Å³; L–Al distance 3.06 Å; energy of formation -83 kJ/mol. Lu4Al: a 8.650 Å; c 3.534 Å; volume per formula unit 132.2 Å³; L–Al distance 3.04 Å; energy of formation -82 kJ/mol.